## ZrMo2 polymorphs (computed, machine-learned potential, ±7 meV/atom)

A) Fd-3m, 54.2 Å³ per formula unit, relative energy 0 meV/atom
   Zr: 12 Mo at 3.14 Å, 4 Zr at 3.28 Å
   Mo: 6 Mo at 2.68 Å, 6 Zr at 3.14 Å
B) Fmmm, 51.9 Å³ per formula unit, relative energy 215 meV/atom
   Zr: 6 Zr at 2.87–3.21 Å, 8 Mo at 2.87–3.36 Å
   Mo: 10 Mo at 2.61–3.21 Å, 4 Zr at 2.87–3.36 Å